## Mixtures of solids and their lowest-energy products at 0 K (calculated)

ZnCl2 + Be -> Zn + BeCl2
Formation energies (kJ/mol): ZnCl2 -420; Be 0; Zn 0; BeCl2 -501.
ΔE = 1×(0) + 1×(-501) − 1×(-420) − 1×(0) = -81 ± 8 kJ/mol

NaI + Be: no products of lower energy found

PdCl2 + YCl3: no products of lower energy found

ZrCl4 + GdCl3: no products of lower energy found

Cr2O3 + Au: no products of lower energy found

ReF7 + SbF3 -> ReF6 + SbF4
Formation energies (kJ/mol): ReF7 -1486.8; SbF3 -933.3; ReF6 -1388.5; SbF4 -1161.7.
ΔE = 1×(-1388.5) + 1×(-1161.7) − 1×(-1486.8) − 1×(-933.3) ≈ -130 ± 8 kJ/mol


## Solid-state reactions, energies at 0 K

3 ZnCl2 + 2 AlF3 ⟶ 3 ZnF2 + 2 AlCl3   551 ± 12 kJ/mol
Li2O + CaF2 ⟶ 2 LiF + CaO   −41 ± 10 kJ/mol
3 K2Te + Lu2Se3 ⟶ 3 K2Se + Lu2Te3   179 ± 40 kJ/mol
Na2S + Rb2O ⟶ Na2O + Rb2S   −69 ± 13 kJ/mol
3 Li2Te + 2 ScI3 ⟶ 6 LiI + Sc2Te3   −277 ± 50 kJ/mol
2 AlBr3 + La2Te3 ⟶ Al2Te3 + 2 LaBr3   −166 ± 40 kJ/mol
Sr3N2 + 3 ZnS ⟶ 3 SrS + Zn3N2   −570 ± 40 kJ/mol
2 Ga2Se3 + 3 ZrO2 ⟶ 2 Ga2O3 + 3 ZrSe2   497 ± 60 kJ/mol


## Mixtures of solids and their lowest-energy products at 0 K

ZnCl2 + 2 Li -> Zn + 2 LiCl   -96 ± 2 kcal/mol
CaCl2 + SbCl5: no products of lower energy found
IrI3 + RbI: no products of lower energy found
4 TaF5 + 5 Hf -> 4 Ta + 5 HfF4   -481 ± 13 kcal/mol


## LiZnCl3O3 polymorphs (±5 kJ/mol)

1) P1, 162.7 Å³ per formula unit, relative energy 0.0 kJ/mol
   Li: 1 to 2 O at 1.94–2.41 Å, 3 Cl at 2.30–2.71 Å
   Zn: 4 Cl at 2.19–2.51 Å
   Cl: 1 to 2 Zn at 2.19–2.51 Å, 0 to 2 Li at 2.30–2.71 Å, 0 to 1 O at 1.68 Å
   O: 0 to 2 O at 1.20–1.28 Å, 0 to 3 Li at 1.94–2.41 Å, 0 to 1 Cl at 1.68 Å
2) P2_1/c, 167.4 Å³ per formula unit, relative energy 116.5 kJ/mol
   Li: 2 O at 2.03–2.06 Å, 3 Cl at 2.31–2.76 Å
   Zn: 4 Cl at 2.19–2.35 Å
   Cl: 1 to 2 Zn at 2.19–2.35 Å, 1 Li at 2.31–2.76 Å
   O: 0 to 2 Li at 2.03–2.06 Å, 0 to 1 O at 1.21 Å